## Crystal structures (computed, ±1.2 kcal/mol per atom)

Pd2CuZn
Space group Fm-3m (No. 225), 16 atoms in the conventional cell
Cell: a = 5.980 Å
Zn ×4 at 0.5000 0.5000 0.5000
Cu ×4 at 0.0000 0.5000 0.5000
Pd ×8 at 0.7500 0.2500 0.2500
Volume 53.5 Å³ per formula unit, formation energy -43 kcal/mol
Same arrangement of atoms: Fe2NiGa, Rh2NiGe, LiHfAu2, MgWOs2

---

Pm3Cu
Space group I4/mmm (No. 139), 8 atoms in the conventional cell
Cell: a = 4.567 Å, c = 9.920 Å
Pm ×4 at 0.5000 0.0000 0.7500
Pm ×2 at 0.0000 0.0000 0.5000
Cu ×2 at 0.0000 0.0000 0.0000
Volume 103.5 Å³ per formula unit, formation energy 11 kcal/mol
Same arrangement of atoms: Sm3Hg, Pr3Hg

* * *

## Crystal structures (±0.05 eV/atom)

### PmCu3
Space group P6_3/mmc (No. 194), 8 atoms in the conventional cell
Cell: a = 6.158 Å, c = 4.269 Å
Pm ×2 at 0.3333 0.6667 0.7500; neighbours 12 Cu at 3.00–3.10 Å, 8 Pm at 4.15–4.27 Å
Cu ×6 at 0.8649 0.1351 0.7500; neighbours 6 Cu at 2.50–2.58 Å, 4 Pm at 3.00–3.10 Å
Volume 70.1 Å³ per formula unit, formation energy -0.114 eV/atom
Same arrangement of atoms: CeAu3, TmGa3, PmNi3

### Pm2RhCu
Space group Fm-3m (No. 225), 16 atoms in the conventional cell
Cell: a = 6.969 Å
Pm ×8 at 0.2500 0.2500 0.7500; neighbours 4 Rh at 3.02 Å, 4 Cu at 3.02 Å, 18 Pm at 3.48–4.93 Å
Cu ×4 at 0.0000 0.0000 0.0000; neighbours 8 Pm at 3.02 Å
Rh ×4 at 0.5000 0.5000 0.5000; neighbours 8 Pm at 3.02 Å
Volume 84.6 Å³ per formula unit, formation energy -0.470 eV/atom
Same arrangement of atoms: LiSm2Os

### Pm2RuCu
Space group Fm-3m (No. 225), 16 atoms in the conventional cell
Cell: a = 6.944 Å
Pm ×8 at 0.2500 0.2500 0.2500; neighbours 4 Ru at 3.01 Å, 4 Cu at 3.01 Å, 18 Pm at 3.47–4.91 Å
Cu ×4 at 0.0000 0.5000 0.0000; neighbours 8 Pm at 3.01 Å, 6 Ru at 3.47 Å
Ru ×4 at 0.0000 0.0000 0.0000; neighbours 8 Pm at 3.01 Å, 6 Cu at 3.47 Å
Volume 83.7 Å³ per formula unit, formation energy -0.232 eV/atom
Same arrangement of atoms: Sm2IrRh, Lu2CoIr

### PmCu2Zn
Space group Fm-3m (No. 225), 16 atoms in the conventional cell
Cell: a = 6.538 Å
Pm ×4 at 0.5000 0.5000 0.5000; neighbours 8 Cu at 2.83 Å, 6 Zn at 3.27 Å, 12 Pm at 4.62 Å
Zn ×4 at 0.5000 0.0000 0.5000; neighbours 8 Cu at 2.83 Å, 6 Pm at 3.27 Å
Cu ×8 at 0.7500 0.2500 0.2500; neighbours 4 Zn at 2.83 Å, 4 Pm at 2.83 Å, 6 Cu at 3.27 Å
Volume 69.9 Å³ per formula unit, formation energy -0.178 eV/atom
Same arrangement of atoms: BeTiCo2, HfFe2Sn, TmPd2Pb, LiAcRh2